Relaxed crystal structure (calculated, ±0.03 eV/atom)

### KMg6FeO8
Space group P4/mmm (No. 123), 16 atoms in the conventional cell
Cell: a = 4.418 Å, c = 8.454 Å
K ×1 at 0.0000 0.0000 0.5000; neighbours 6 O at 2.21–2.38 Å
Mg ×1 at 0.5000 0.5000 0.0000; neighbours 6 O at 2.08–2.21 Å
Mg ×1 at 0.5000 0.5000 0.5000; neighbours 6 O at 2.15–2.21 Å
Mg ×4 at 0.5000 0.0000 0.7435; neighbours 6 O at 2.06–2.23 Å
Fe ×1 at 0.0000 0.0000 0.0000; neighbours 6 O at 1.85–2.21 Å
O ×2 at 0.0000 0.0000 0.7813; neighbours 1 Fe at 1.85 Å, 4 Mg at 2.23 Å, 1 K at 2.38 Å
O ×2 at 0.5000 0.5000 0.7540; neighbours 6 Mg at 2.08–2.21 Å
O ×2 at 0.5000 0.0000 0.0000; neighbours 4 Mg at 2.17–2.21 Å, 2 Fe at 2.21 Å
O ×2 at 0.5000 0.0000 0.5000; neighbours 4 Mg at 2.06–2.21 Å, 2 K at 2.21 Å
Volume 165.0 Å³ per formula unit, formation energy -2.484 eV/atom
Same arrangement of atoms: SrMg6NiO8, SrMg6MnO8, SrMg6YO8, SrCaMg6O8


Relaxed crystal structures

KMg6FeO8
Space group Amm2 (No. 38), 32 atoms in the conventional cell
Cell: a = 8.576 Å, b = 6.246 Å, c = 6.172 Å
K ×2 at 0.0000 0.0000 0.4725; neighbours 8 O at 2.19–3.53 Å
Mg ×2 at 0.5000 0.0000 0.0042; neighbours 6 O at 2.19–2.21 Å
Mg ×2 at 0.5000 0.0000 0.5017; neighbours 6 O at 1.93–2.20 Å
Mg ×8 at 0.2567 0.2470 0.7492; neighbours 6 O at 2.09–2.24 Å
Fe ×2 at 0.0000 0.0000 0.9638; neighbours 6 O at 1.86–2.53 Å
O ×4 at 0.2418 0.0000 0.0089; neighbours 1 Fe at 2.09 Å, 5 Mg at 2.17–2.23 Å, 1 K at 3.53 Å
O ×4 at 0.2753 0.0000 0.5046; neighbours 5 Mg at 1.93–2.24 Å, 1 K at 2.37 Å
O ×4 at 0.0000 0.2191 0.7599; neighbours 2 Fe at 1.86–2.53 Å, 2 K at 2.19–2.24 Å, 2 Mg at 2.21 Å
O ×4 at 0.5000 0.7489 0.2542; neighbours 6 Mg at 2.09–2.20 Å
Volume 165.3 Å³ per formula unit, formation energy -2.490 eV/atom

KMg14FeO16
Space group P4/mmm (No. 123), 32 atoms in the conventional cell
Cell: a = 8.484 Å, c = 4.316 Å
K ×1 at 0.5000 0.5000 0.0000; neighbours 6 O at 2.16–2.34 Å
Mg ×2 at 0.0000 0.5000 0.0000; neighbours 6 O at 1.90–2.23 Å
Mg ×4 at 0.0000 0.2542 0.5000; neighbours 6 O at 2.09–2.16 Å
Mg ×4 at 0.5000 0.2503 0.5000; neighbours 6 O at 2.12–2.17 Å
Mg ×4 at 0.2530 0.2530 0.0000; neighbours 6 O at 2.11–2.16 Å
Fe ×1 at 0.0000 0.0000 0.0000; neighbours 6 O at 2.01–2.16 Å
O ×4 at 0.2371 0.0000 0.0000; neighbours 1 Fe at 2.01 Å, 5 Mg at 2.15–2.23 Å
O ×4 at 0.2241 0.5000 0.0000; neighbours 5 Mg at 1.90–2.17 Å, 1 K at 2.34 Å
O ×4 at 0.2480 0.2480 0.5000; neighbours 6 Mg at 2.10–2.16 Å
O ×1 at 0.0000 0.0000 0.5000; neighbours 4 Mg at 2.16 Å, 2 Fe at 2.16 Å
O ×2 at 0.0000 0.5000 0.5000; neighbours 6 Mg at 2.09–2.16 Å
O ×1 at 0.5000 0.5000 0.5000; neighbours 4 Mg at 2.12 Å, 2 K at 2.16 Å
Volume 310.7 Å³ per formula unit, formation energy -2.814 eV/atom